# SrE2S4, E = Tb, Dy, Ho, Er, Tm and Lu, space group Pnma (No. 62) (calculated, ±0.03 eV per atom)

| compound | a (Å) | b (Å) | c (Å) | volume per formula unit (Å³) | formation energy (eV per formula unit) |
| --- | --- | --- | --- | --- | --- |
| SrTb2S4 | 11.863 | 3.991 | 14.314 | 169.4 | -17.05 |
| SrDy2S4 | 11.856 | 3.988 | 14.263 | 168.6 | -17.20 |
| SrHo2S4 | 11.860 | 3.971 | 14.221 | 167.4 | -17.24 |
| SrEr2S4 | 11.857 | 3.955 | 14.178 | 166.2 | -17.32 |
| SrTm2S4 | 11.846 | 3.937 | 14.136 | 164.8 | -17.20 |
| SrLu2S4 | 11.830 | 3.893 | 14.047 | 161.7 | -17.13 |

* * *

# Reaction energies between solids at 0 K

3 SrS + 2 NdN -> Sr3N2 + Nd2S3   6.16 ± 0.3 eV
4 NdF3 + 3 HfBr4 -> 4 NdBr3 + 3 HfF4   -2.77 ± 0.2 eV
3 MgI2 + 2 GaF3 -> 3 MgF2 + 2 GaI3   -4.76 ± 0.12 eV
Y2Se3 + Lu2S3 -> Y2S3 + Lu2Se3   -0.11 ± 0.3 eV
3 ZnI2 + 2 ScCl3 -> 3 ZnCl2 + 2 ScI3   3.01 ± 0.12 eV
K2O + SrSe -> K2Se + SrO   -1.60 ± 0.15 eV
4 GaN + 3 ZrBr4 -> 4 GaBr3 + Zr3N4   -0.13 ± 0.8 eV
K2Te + Rb2O -> K2O + Rb2Te   -0.23 ± 0.18 eV
3 Rb2O + 2 AlI3 -> 6 RbI + Al2O3   -21.85 ± 0.3 eV
3 Li2Se + 2 NdBr3 -> 6 LiBr + Nd2Se3   -1.93 ± 0.5 eV

* * *

# Coordination of Sr by S alone, 171 crystal sites

neighbours: 8, 7, 9, 6, 5, 10, other
share: 55%, 15%, 13%, 9%, 4%, 3%, 1%

* * *

# Polymorphs of Sr4MgS4O16 (±4 kcal/mol)

a) P1, 381.2 Å³ per formula unit, relative energy 18.9 kcal/mol
   Sr: 8 to 9 O at 2.44–2.85 Å
   Mg: 2 O at 2.08 Å
   S: 4 O at 1.45–1.49 Å
   O: 1 S at 1.45–1.49 Å, 0 to 3 Sr at 2.44–2.85 Å, 0 to 1 Mg at 2.08 Å

b) C2, 384.8 Å³ per formula unit, relative energy 0.0 kcal/mol
   Sr: 7 to 8 O at 2.50–2.68 Å
   Mg: 2 O at 2.12 Å
   S: 4 O at 1.47 Å
   O: 1 S at 1.47 Å, 1 to 2 Sr at 2.50–2.68 Å, 0 to 1 Mg at 2.12 Å

* * *

# Sulfides of Sr (±0.7 kcal/mol per atom of the compound)

compound: SrS, SrS2, SrS3
S per Sr: 1.00, 2.00, 3.00
formation energy per Sr (kcal/mol): −115, −115, −114
formation energy per S (kcal/mol): −115, −58, −38

SrS + S -> SrS2: −1 ± 2 kcal/mol, or −1 per S
SrS2 + S -> SrS3: 2 ± 3 kcal/mol, or 2 per S

* * *

# Reaction energies between solids at 0 K

3 SrS + La2Se3 → 3 SrSe + La2S3
Formation energies (kJ/mol): SrS -479.6; La2Se3 -1111.0; SrSe -459.5; La2S3 -1201.4.
ΔE = 3×(-459.5) + 1×(-1201.4) − 3×(-479.6) − 1×(-1111.0) ≈ -30 ± 30 kJ/mol

3 BeTe + 2 ScN → Be3N2 + Sc2Te3
Formation energies (kJ/mol): BeTe -107.8; ScN -412.1; Be3N2 -601.0; Sc2Te3 -690.5.
ΔE = 1×(-601.0) + 1×(-690.5) − 3×(-107.8) − 2×(-412.1) ≈ -144 ± 30 kJ/mol

Na2O + SrSe → Na2Se + SrO
Formation energies (kJ/mol): Na2O -414; SrSe -459; Na2Se -367; SrO -593.
ΔE = 1×(-367) + 1×(-593) − 1×(-414) − 1×(-459) = -87 ± 14 kJ/mol

4 LaN + 3 ZrSe2 → 2 La2Se3 + Zr3N4
Formation energies (kJ/mol): LaN -272.2; ZrSe2 -440.3; La2Se3 -1111.0; Zr3N4 -1137.0.
ΔE = 2×(-1111.0) + 1×(-1137.0) − 4×(-272.2) − 3×(-440.3) ≈ -949 ± 60 kJ/mol

2 Mg3N2 + 3 HfO2 → 6 MgO + Hf3N4
Formation energies (kJ/mol): Mg3N2 -437.53; HfO2 -1122.22; MgO -603.70; Hf3N4 -1191.00.
ΔE = 6×(-603.70) + 1×(-1191.00) − 2×(-437.53) − 3×(-1122.22) ≈ -571 ± 60 kJ/mol

2 RbI + CaS → Rb2S + CaI2
Formation energies (kJ/mol): RbI -333.5; CaS -475.2; Rb2S -350.8; CaI2 -537.3.
ΔE = 1×(-350.8) + 1×(-537.3) − 2×(-333.5) − 1×(-475.2) ≈ 254 ± 13 kJ/mol

3 NaI + ScN → Na3N + ScI3
Formation energies (kJ/mol): NaI -290; ScN -412; Na3N 79; ScI3 -501.
ΔE = 1×(79) + 1×(-501) − 3×(-290) − 1×(-412) = 860 ± 30 kJ/mol

3 CaSe + Nd2Te3 → 3 CaTe + Nd2Se3
Formation energies (kJ/mol): CaSe -446.6; Nd2Te3 -831.3; CaTe -365.5; Nd2Se3 -1063.9.
ΔE = 3×(-365.5) + 1×(-1063.9) − 3×(-446.6) − 1×(-831.3) ≈ 11 ± 30 kJ/mol